Crystal structures (computed, from a machine-learned potential, ±0.05 eV/atom)

CrFe3N
Space group Pm-3m (No. 221), 5 atoms in the conventional cell
Cell: a = 3.803 Å
Cr ×1 at 0.0000 0.0000 0.0000
Fe ×3 at 0.0000 0.5000 0.5000
N ×1 at 0.5000 0.5000 0.5000
Volume 55.0 Å³ per formula unit, formation energy 0.089 eV/atom

MgIr
Space group Pm-3m (No. 221), 2 atoms in the conventional cell
Cell: a = 3.083 Å
Mg ×1 at 0.5000 0.5000 0.5000
Ir ×1 at 0.0000 0.0000 0.0000
Volume 29.3 Å³ per formula unit, formation energy -0.190 eV/atom